Relaxed crystal structures (calculated, from a machine-learned potential, ±5 kJ/mol per atom)

Zr2Fe3Al
Space group R-3m (No. 166), 18 atoms in the conventional cell
Cell: a = 5.022 Å, c = 12.459 Å
Zr ×6 at 0.3333 0.6667 0.7882
Al ×3 at 0.6667 0.3333 0.8333
Fe ×9 at 0.3333 0.1667 0.6667
Volume 90.7 Å³ per formula unit, formation energy -208 kJ/mol

RbLiMg6O7
Space group P4mm (No. 99), 15 atoms in the conventional cell
Cell: a = 4.406 Å, c = 8.440 Å
Rb ×1 at 0.0000 0.0000 0.0859
Li ×1 at 0.5000 0.5000 0.9887
Mg ×1 at 0.5000 0.5000 0.4923
Mg ×1 at 0.0000 0.0000 0.5197
Mg ×2 at 0.5000 0.0000 0.2334
Mg ×2 at 0.5000 0.0000 0.7734
O ×1 at 0.5000 0.5000 0.2471
O ×1 at 0.5000 0.5000 0.7293
O ×1 at 0.0000 0.0000 0.7405
O ×2 at 0.5000 0.0000 0.0008
O ×2 at 0.5000 0.0000 0.4657
Volume 163.8 Å³ per formula unit, formation energy -3209 kJ/mol

Sr3CaV4O12
Space group Pmmm (No. 47), 20 atoms in the conventional cell
Cell: a = 3.808 Å, b = 5.386 Å, c = 10.766 Å
Sr ×2 at 0.5000 0.5000 0.2494
Sr ×1 at 0.5000 0.0000 0.5000
Ca ×1 at 0.5000 0.0000 0.0000
V ×1 at 0.0000 0.5000 0.5000
V ×2 at 0.0000 0.0000 0.7521
V ×1 at 0.0000 0.5000 0.0000
O ×4 at 0.0000 0.7503 0.6259
O ×4 at 0.0000 0.2478 0.8770
O ×1 at 0.5000 0.5000 0.5000
O ×2 at 0.5000 0.0000 0.7537
O ×1 at 0.5000 0.5000 0.0000
Volume 220.8 Å³ per formula unit, formation energy -5758 kJ/mol

K3TbF6
Space group P2_1/c (No. 14), 20 atoms in the conventional cell
Cell: a = 6.291 Å, b = 6.563 Å, c = 10.815 Å, β = 124.07 °
K ×2 at 0.0000 0.5000 0.5000
K ×4 at 0.2219 0.0563 0.7424
Tb ×2 at 0.5000 0.5000 0.0000
F ×4 at 0.2482 0.7698 0.9212
F ×4 at 0.3983 0.4340 0.7738
F ×4 at 0.1655 0.3209 0.9474
Volume 184.9 Å³ per formula unit, formation energy -3417 kJ/mol

HgCNO3
Space group P1 (No. 1), 6 atoms in the conventional cell
Cell: a = 3.747 Å, b = 4.622 Å, c = 5.528 Å, α = 99.05 °, β = 97.31 °, γ = 91.50 °
Hg ×1 at 0.8599 0.0321 0.8284
C ×1 at 0.3827 0.8220 0.9745
N ×1 at 0.9232 0.3368 0.4243
O ×1 at 0.3984 0.6153 0.0668
O ×1 at 0.0539 0.0936 0.4277
O ×1 at 0.7748 0.4334 0.6116
Volume 93.7 Å³ per formula unit, formation energy -62 kJ/mol

BaTbInWO6
Space group P4_2/mmc (No. 131), 20 atoms in the conventional cell
Cell: a = 5.915 Å, c = 8.380 Å
Ba ×2 at 0.5000 0.5000 0.7500
Tb ×2 at 0.0000 0.5000 0.5000
In ×2 at 0.0000 0.0000 0.2500
W ×2 at 0.0000 0.5000 0.0000
O ×8 at 0.7627 0.2772 0.0000
O ×4 at 0.0000 0.5000 0.7705
Volume 146.6 Å³ per formula unit, formation energy -2615 kJ/mol

Ba4TiP4
Space group P-43n (No. 218), 72 atoms in the conventional cell
Cell: a = 13.120 Å
Ba ×8 at 0.6490 0.6490 0.6490
Ba ×24 at 0.4083 0.3634 0.1489
Ti ×2 at 0.0000 0.0000 0.0000
Ti ×6 at 0.2500 0.5000 0.0000
P ×8 at 0.3946 0.3946 0.3946
P ×24 at 0.1493 0.3955 0.1117
Volume 282.3 Å³ per formula unit, formation energy -1084 kJ/mol

MnH21C7NS3
Space group P-1 (No. 2), 66 atoms in the conventional cell
Cell: a = 9.513 Å, b = 9.542 Å, c = 9.610 Å, α = 117.65 °, β = 102.14 °, γ = 107.54 °
Mn ×2 at 0.3567 0.5396 0.4331
H ×2 at 0.3218 0.1905 0.1255
H ×2 at 0.0466 0.5128 0.8431
H ×2 at 0.6544 0.2654 0.1574
H ×2 at 0.1410 0.4256 0.9413
H ×2 at 0.5792 0.4017 0.8630
H ×2 at 0.7749 0.3154 0.7823
H ×2 at 0.2207 0.1308 0.3359
H ×2 at 0.8646 0.2225 0.8781
H ×2 at 0.7629 0.8057 0.0545
H ×2 at 0.1998 0.7992 0.9056
H ×2 at 0.4702 0.6163 0.9738
H ×2 at 0.8801 0.9688 0.0294
H ×2 at 0.0769 0.6332 0.5055
H ×2 at 0.1472 0.1524 0.4954
H ×2 at 0.1427 0.8559 0.6743
H ×2 at 0.4097 0.9288 0.0530
H ×2 at 0.3175 0.1102 0.5012
H ×2 at 0.8083 0.5538 0.2210
H ×2 at 0.8981 0.2021 0.5386
H ×2 at 0.4650 0.1869 0.8168
H ×2 at 0.3458 0.8991 0.2691
C ×2 at 0.7554 0.2316 0.8308
C ×2 at 0.7440 0.8213 0.5288
C ×2 at 0.6870 0.2043 0.0502
C ×2 at 0.4408 0.6774 0.0835
C ×2 at 0.7892 0.8304 0.9605
C ×2 at 0.8437 0.4976 0.1150
C ×2 at 0.1512 0.7719 0.5550
S ×2 at 0.8678 0.6834 0.8405
S ×2 at 0.6372 0.1773 0.4048
S ×2 at 0.6100 0.5813 0.3900
N ×2 at 0.7115 0.3141 0.9784
Volume 335.3 Å³ per formula unit, formation energy -632 kJ/mol

---

Relaxed crystal structures (±1.2 kcal/mol per atom)

BeCdO3
Space group R-3m (No. 166), 15 atoms in the conventional cell
Cell: a = 5.229 Å, c = 5.765 Å
Be ×3 at 0.0000 0.0000 0.5000; neighbours 6 O at 1.79 Å
Cd ×3 at 0.3333 0.6667 0.6667; neighbours 12 O at 2.44–2.61 Å
O ×9 at 0.1667 0.8333 0.3333; neighbours 2 Be at 1.79 Å, 4 Cd at 2.44–2.61 Å
Volume 45.5 Å³ per formula unit, formation energy -117 kcal/mol

---

NaSmH4CP2O7
Space group P2_1/c (No. 14), 64 atoms in the conventional cell
Cell: a = 6.671 Å, b = 14.971 Å, c = 6.667 Å, β = 90.60 °
Na ×4 at 0.3069 0.9709 0.8654; neighbours 6 O at 2.34–2.69 Å
Sm ×4 at 0.1748 0.0983 0.3971; neighbours 8 O at 2.30–2.60 Å
P ×4 at 0.3231 0.9018 0.3669; neighbours 3 O at 1.51–1.55 Å, 1 C at 1.80 Å
P ×4 at 0.0303 0.1600 0.8948; neighbours 3 O at 1.52 Å, 1 C at 1.81 Å
H ×4 at 0.6844 0.2049 0.8935; neighbours 1 C at 1.09 Å
H ×4 at 0.3585 0.2112 0.0700; neighbours 1 O at 0.98 Å
H ×4 at 0.5008 0.1949 0.2522; neighbours 1 O at 0.96 Å
H ×4 at 0.8157 0.2436 0.6813; neighbours 1 C at 1.09 Å
C ×4 at 0.7914 0.1860 0.7779; neighbours 2 H at 1.09 Å, 2 P at 1.80 Å
O ×4 at 0.1435 0.0999 0.7524; neighbours 1 P at 1.52 Å, 1 Na at 2.34 Å, 1 Sm at 2.38 Å
O ×4 at 0.8272 0.0620 0.4781; neighbours 1 P at 1.55 Å, 2 Sm at 2.45–2.54 Å, 1 Na at 2.50 Å
O ×4 at 0.4948 0.1375 0.5300; neighbours 1 P at 1.51 Å, 1 Sm at 2.38 Å
O ×4 at 0.1343 0.2504 0.4306; neighbours 1 P at 1.53 Å, 1 Sm at 2.30 Å
O ×4 at 0.4299 0.1648 0.1451; neighbours 2 H at 0.96 Å, 1 Sm at 2.60 Å, 1 Na at 2.69 Å
O ×4 at 0.3669 0.9802 0.2263; neighbours 1 P at 1.53 Å, 2 Na at 2.38–2.44 Å, 1 Sm at 2.47 Å
O ×4 at 0.9896 0.1131 0.0940; neighbours 1 P at 1.53 Å, 1 Na at 2.36 Å, 1 Sm at 2.37 Å
Volume 166.4 Å³ per formula unit, formation energy -765 kcal/mol

---

Li4Co3Sn3Nb2O16
Space group Cm (No. 8), 56 atoms in the conventional cell
Cell: a = 10.519 Å, b = 6.050 Å, c = 9.709 Å, β = 90.17 °
Li ×2 at 0.6744 0.0000 0.0980; neighbours 4 O at 1.94–2.02 Å
Li ×2 at 0.9891 0.0000 0.0165; neighbours 4 O at 1.78–2.11 Å
Li ×2 at 0.9962 0.0000 0.5039; neighbours 4 O at 1.79–2.03 Å
Li ×2 at 0.8301 0.5000 0.5939; neighbours 4 O at 1.96–2.05 Å
Nb ×2 at 0.6757 0.0000 0.5028; neighbours 6 O at 1.83–2.29 Å
Nb ×2 at 0.8498 0.5000 0.0217; neighbours 6 O at 1.86–2.29 Å
Co ×2 at 0.8278 0.0000 0.7864; neighbours 6 O at 2.03–2.15 Å
Co ×4 at 0.9180 0.2571 0.2882; neighbours 6 O at 1.98–2.19 Å
Sn ×2 at 0.6717 0.5000 0.2843; neighbours 6 O at 1.97–2.14 Å
Sn ×4 at 0.5836 0.7525 0.7860; neighbours 6 O at 2.01–2.12 Å
O ×2 at 0.5135 0.0000 0.6592; neighbours 1 Li at 2.03 Å, 2 Sn at 2.07 Å, 1 Nb at 2.29 Å
O ×2 at 0.6617 0.0000 0.8981; neighbours 1 Li at 1.94 Å, 2 Sn at 2.02 Å, 1 Co at 2.06 Å
O ×2 at 0.9978 0.0000 0.6881; neighbours 1 Li at 1.79 Å, 2 Sn at 2.01 Å, 1 Co at 2.03 Å
O ×2 at 0.5011 0.5000 0.1993; neighbours 1 Li at 1.78 Å, 1 Sn at 1.97 Å, 2 Co at 1.98 Å
O ×2 at 0.6603 0.5000 0.9043; neighbours 2 Sn at 2.07 Å, 1 Li at 2.11 Å, 1 Nb at 2.29 Å
O ×2 at 0.8297 0.0000 0.4150; neighbours 1 Nb at 1.83 Å, 1 Li at 1.95 Å, 2 Co at 2.19 Å
O ×2 at 0.8331 0.5000 0.3917; neighbours 1 Li at 1.96 Å, 1 Sn at 1.99 Å, 2 Co at 1.99 Å
O ×2 at 0.9866 0.5000 0.1428; neighbours 1 Nb at 1.86 Å, 1 Li at 2.02 Å, 2 Co at 2.16 Å
O ×4 at 0.5902 0.7523 0.4114; neighbours 1 Nb at 1.96 Å, 1 Li at 2.03 Å, 1 Sn at 2.14 Å, 1 Co at 2.17 Å
O ×4 at 0.7341 0.7778 0.6535; neighbours 1 Li at 2.05 Å, 1 Sn at 2.05 Å, 1 Nb at 2.08 Å, 1 Co at 2.11 Å
O ×4 at 0.7581 0.2826 0.1467; neighbours 1 Li at 1.98 Å, 1 Nb at 2.04 Å, 1 Sn at 2.08 Å, 1 Co at 2.17 Å
O ×4 at 0.9165 0.2544 0.9071; neighbours 1 Nb at 1.99 Å, 1 Li at 2.02 Å, 1 Sn at 2.12 Å, 1 Co at 2.15 Å
Volume 309.0 Å³ per formula unit, formation energy -1372 kcal/mol

---

Li2CoMnV4O12
Space group C2 (No. 5), 40 atoms in the conventional cell
Cell: a = 10.720 Å, b = 8.434 Å, c = 5.588 Å, β = 112.41 °
Li ×2 at 0.5000 0.2212 0.5000; neighbours 6 O at 2.13–2.40 Å
Li ×2 at 0.5000 0.7884 0.0000; neighbours 4 O at 2.00–2.03 Å
Mn ×2 at 0.5000 0.5965 0.5000; neighbours 6 O at 2.12–2.16 Å
V ×4 at 0.2764 0.1145 0.9541; neighbours 5 O at 1.66–2.15 Å
V ×4 at 0.2769 0.9011 0.4840; neighbours 4 O at 1.71–1.74 Å
Co ×2 at 0.5000 0.4350 0.0000; neighbours 6 O at 2.03–2.09 Å
O ×4 at 0.6004 0.6141 0.9081; neighbours 1 V at 1.80 Å, 1 Li at 2.00 Å, 1 Co at 2.03 Å, 1 Mn at 2.12 Å
O ×4 at 0.3759 0.2706 0.0642; neighbours 1 V at 1.66 Å, 1 Co at 2.05 Å, 1 Li at 2.32 Å
O ×4 at 0.1057 0.9060 0.3980; neighbours 1 V at 1.71 Å, 1 Co at 2.09 Å, 1 Li at 2.13 Å, 1 Mn at 2.16 Å
O ×4 at 0.3545 0.9480 0.8105; neighbours 2 V at 1.74–1.96 Å, 1 Li at 2.03 Å
O ×4 at 0.3367 0.0175 0.3012; neighbours 2 V at 1.71–1.97 Å, 1 Li at 2.40 Å
O ×4 at 0.3107 0.7075 0.4325; neighbours 2 V at 1.72–2.15 Å, 1 Mn at 2.13 Å
Volume 233.5 Å³ per formula unit, formation energy -1055 kcal/mol

---

Li4Y3VO8
Space group P1 (No. 1), 16 atoms in the conventional cell
Cell: a = 5.756 Å, b = 5.761 Å, c = 6.147 Å, α = 90.96 °, β = 91.07 °, γ = 115.66 °
Li ×1 at 0.9765 0.0231 0.4995; neighbours 5 O at 2.15–2.35 Å
Li ×1 at 0.4900 0.5104 0.0002; neighbours 4 O at 2.14 Å
Li ×1 at 0.5438 0.9797 0.2531; neighbours 5 O at 2.11–2.30 Å
Li ×1 at 0.0204 0.4534 0.7447; neighbours 5 O at 2.11–2.35 Å
Y ×1 at 0.5035 0.4970 0.5002; neighbours 6 O at 2.20–2.27 Å
Y ×1 at 0.9971 0.5121 0.2415; neighbours 6 O at 2.17–2.31 Å
Y ×1 at 0.4876 0.0024 0.7581; neighbours 6 O at 2.17–2.31 Å
V ×1 at 0.9995 0.0014 0.0002; neighbours 6 O at 2.03–2.16 Å
O ×1 at 0.2762 0.7205 0.5014; neighbours 3 Y at 2.18–2.20 Å, 2 Li at 2.23–2.26 Å
O ×1 at 0.7350 0.2635 0.4994; neighbours 3 Li at 2.11–2.35 Å, 3 Y at 2.27 Å
O ×1 at 0.7912 0.2103 0.9991; neighbours 1 V at 2.03 Å, 2 Li at 2.17 Å, 2 Y at 2.17 Å
O ×1 at 0.2094 0.7948 0.0021; neighbours 1 V at 2.03 Å, 2 Y at 2.18 Å, 2 Li at 2.30–2.35 Å
O ×1 at 0.2236 0.2659 0.2300; neighbours 1 V at 2.03 Å, 2 Li at 2.15–2.27 Å, 2 Y at 2.26–2.31 Å
O ×1 at 0.7619 0.7510 0.2447; neighbours 3 Li at 2.14–2.18 Å, 1 V at 2.16 Å, 2 Y at 2.26–2.31 Å
O ×1 at 0.7349 0.7766 0.7704; neighbours 1 V at 2.03 Å, 2 Li at 2.15–2.28 Å, 2 Y at 2.26–2.31 Å
O ×1 at 0.2493 0.2379 0.7554; neighbours 3 Li at 2.15–2.17 Å, 1 V at 2.15 Å, 2 Y at 2.26–2.31 Å
Volume 183.7 Å³ per formula unit, formation energy -1118 kcal/mol

---

Nd3Co8Sn4
Space group P6_3mc (No. 186), 30 atoms in the conventional cell
Cell: a = 8.955 Å, c = 7.531 Å
Nd ×6 at 0.9452 0.4726 0.2769; neighbours 8 Co at 3.14–3.52 Å, 6 Sn at 3.20–3.29 Å, 4 Nd at 3.74–3.86 Å
Co ×6 at 0.1922 0.0961 0.2517; neighbours 7 Co at 2.39–2.59 Å, 3 Sn at 2.66 Å, 2 Nd at 3.21 Å
Co ×6 at 0.6836 0.8418 0.4458; neighbours 4 Co at 2.49–2.59 Å, 4 Sn at 2.72–2.83 Å, 4 Nd at 3.14–3.52 Å
Co ×2 at 0.0000 0.0000 0.4995; neighbours 9 Co at 2.39–2.49 Å, 3 Sn at 2.69 Å
Co ×2 at 0.3333 0.6667 0.0824; neighbours 4 Sn at 2.53–2.75 Å, 6 Nd at 3.16–3.35 Å
Sn ×2 at 0.3333 0.6667 0.4480; neighbours 4 Co at 2.72–2.75 Å, 6 Nd at 3.27 Å
Sn ×6 at 0.6599 0.8299 0.0708; neighbours 8 Co at 2.53–2.83 Å, 4 Nd at 3.20–3.24 Å
Volume 261.5 Å³ per formula unit, formation energy -133 kcal/mol

---

KNdZr2O6
Space group Fm-3m (No. 225), 40 atoms in the conventional cell
Cell: a = 8.212 Å
K ×4 at 0.0000 0.0000 0.0000; neighbours 12 O at 2.90 Å
Nd ×4 at 0.5000 0.0000 0.0000; neighbours 12 O at 2.90 Å
Zr ×8 at 0.2500 0.2500 0.7500; neighbours 6 O at 2.05 Å
O ×24 at 0.2500 0.7500 0.5000; neighbours 2 Zr at 2.05 Å, 2 Nd at 2.90 Å, 2 K at 2.90 Å
Volume 138.5 Å³ per formula unit, formation energy -773 kcal/mol

---

TiS2
Space group Pa-3 (No. 205), 12 atoms in the conventional cell
Cell: a = 5.960 Å
Ti ×4 at 0.5000 0.5000 0.0000; neighbours 6 S at 2.45 Å
S ×8 at 0.1424 0.8576 0.3576; neighbours 3 Ti at 2.45 Å
Volume 52.9 Å³ per formula unit, formation energy -78 kcal/mol